# Relaxed crystal structure (calculated, from a machine-learned potential, ±0.7 kcal/mol per atom)

K2Na4Co2O5
Space group P4_2/mnm (No. 136), 26 atoms in the conventional cell
Cell: a = 6.281 Å, c = 10.325 Å
K ×4 at 0.6961 0.3039 0.5000; neighbours 5 O at 2.70–3.08 Å
Na ×4 at 0.5000 0.0000 0.7500; neighbours 4 O at 2.42 Å
Na ×4 at 0.0000 0.0000 0.2795; neighbours 5 O at 2.25–2.61 Å
Co ×4 at 0.7142 0.2858 0.0000; neighbours 3 O at 1.80–1.90 Å
O ×2 at 0.0000 0.0000 0.5000; neighbours 2 Co at 1.90 Å, 2 Na at 2.28 Å, 2 K at 2.70 Å
O ×8 at 0.7145 0.7145 0.3370; neighbours 1 Co at 1.80 Å, 4 Na at 2.25–2.61 Å, 2 K at 3.08 Å
Volume 203.7 Å³ per formula unit, formation energy -431 kcal/mol